# Relaxed crystal structure (computed, machine-learned potential, ±0.03 eV/atom)

### Mg2Ti9O13
Space group C2/m (No. 12), 48 atoms in the conventional cell
Cell: a = 9.820 Å, b = 2.897 Å, c = 16.511 Å, β = 99.40 °
Mg ×4 at 0.7181 0.5000 0.2262; neighbours 7 O at 2.09–2.50 Å
Ti ×2 at 0.0000 0.5000 0.5000; neighbours 6 O at 2.12–2.14 Å, 6 Ti at 2.84–2.90 Å
Ti ×4 at 0.6578 0.0000 0.0359; neighbours 6 O at 2.04–2.19 Å, 5 Ti at 2.74–2.90 Å
Ti ×4 at 0.7621 0.0000 0.4276; neighbours 6 O at 2.09–2.20 Å, 6 Ti at 2.84–2.90 Å
Ti ×4 at 0.9358 0.0000 0.1175; neighbours 6 O at 2.04–2.14 Å, 3 Ti at 2.84–2.90 Å
Ti ×4 at 0.9949 0.0000 0.3306; neighbours 6 O at 1.90–2.11 Å, 2 Ti at 2.90 Å
O ×2 at 0.5000 0.5000 0.0000; neighbours 6 Ti at 2.13 Å
O ×4 at 0.8724 0.0000 0.2290; neighbours 2 Ti at 1.90–2.04 Å, 2 Mg at 2.09 Å
O ×4 at 0.7897 0.5000 0.0879; neighbours 5 Ti at 2.04–2.19 Å, 1 Mg at 2.50 Å
O ×4 at 0.5865 0.0000 0.1483; neighbours 3 Ti at 2.07 Å, 2 Mg at 2.21 Å
O ×4 at 0.1352 0.5000 0.3095; neighbours 3 Ti at 2.07–2.14 Å, 2 Mg at 2.24 Å
O ×4 at 0.8801 0.5000 0.3796; neighbours 5 Ti at 2.08–2.14 Å
O ×4 at 0.1169 0.0000 0.4480; neighbours 6 Ti at 2.10–2.20 Å
Volume 231.7 Å³ per formula unit, formation energy -2.877 eV/atom